Relaxed crystal structure (computed, machine-learned potential, ±5 kJ/mol per atom)

### Ce2Fe20Si2C
Space group P-1 (No. 2), 25 atoms in the conventional cell
Cell: a = 6.402 Å, b = 7.766 Å, c = 7.797 Å, α = 81.29 °, β = 65.92 °, γ = 66.71 °
Ce ×2 at 0.8733 0.7499 0.2538
Fe ×2 at 0.6282 0.2511 0.7501
Fe ×2 at 0.2187 0.5750 0.8386
Fe ×2 at 0.2349 0.3256 0.0789
Fe ×2 at 0.0587 0.0791 0.1592
Fe ×2 at 0.0576 0.6632 0.5796
Fe ×2 at 0.6513 0.1758 0.4153
Fe ×2 at 0.6473 0.9192 0.6772
Fe ×2 at 0.3178 0.8216 0.9212
Fe ×2 at 0.3216 0.4236 0.3220
Fe ×1 at 0.0000 0.0000 0.5000
Fe ×1 at 0.5000 0.5000 0.5000
Si ×1 at 0.5000 0.0000 0.0000
Si ×1 at 0.5000 0.5000 0.0000
C ×1 at 0.5000 0.0000 0.5000
Volume 325.0 Å³ per formula unit, formation energy -183 kJ/mol